Crystal structures (calculated, ±1.2 kcal/mol per atom)

### LaHo3Mn8O20
Space group Pm (No. 6), 32 atoms in the conventional cell
Cell: a = 7.333 Å, b = 5.665 Å, c = 8.520 Å, β = 90.34 °
La ×1 at 0.3609 0.5000 0.3284; neighbours 8 O at 2.40–2.57 Å
Ho ×1 at 0.6427 0.5000 0.6738; neighbours 8 O at 2.30–2.50 Å
Ho ×1 at 0.8602 0.5000 0.1707; neighbours 8 O at 2.31–2.41 Å
Ho ×1 at 0.1395 0.5000 0.8286; neighbours 8 O at 2.29–2.47 Å
Mn ×1 at 0.0852 0.0000 0.1475; neighbours 5 O at 1.90–2.06 Å
Mn ×1 at 0.9114 0.0000 0.8500; neighbours 5 O at 1.90–2.03 Å
Mn ×1 at 0.5964 0.0000 0.3511; neighbours 5 O at 1.91–1.98 Å
Mn ×1 at 0.4137 0.0000 0.6513; neighbours 5 O at 1.90–2.05 Å
Mn ×2 at 0.5016 0.2438 0.9974; neighbours 6 O at 1.86–1.93 Å, 1 Mn at 2.76 Å
Mn ×2 at 0.9955 0.7552 0.5022; neighbours 6 O at 1.84–1.93 Å, 1 Mn at 2.77 Å
O ×1 at 0.3401 0.5000 0.0473; neighbours 2 Mn at 1.92 Å, 1 Ho at 2.37 Å, 1 La at 2.40 Å
O ×1 at 0.6631 0.5000 0.9435; neighbours 2 Mn at 1.93 Å, 2 Ho at 2.30–2.41 Å
O ×1 at 0.8334 0.5000 0.4467; neighbours 2 Mn at 1.93 Å, 2 Ho at 2.36–2.39 Å
O ×1 at 0.1558 0.5000 0.5597; neighbours 2 Mn at 1.92 Å, 1 Ho at 2.29 Å, 1 La at 2.49 Å
O ×2 at 0.0858 0.2542 0.2921; neighbours 2 Mn at 1.90–1.91 Å, 1 Ho at 2.39 Å, 1 La at 2.47 Å
O ×2 at 0.8967 0.2582 0.7082; neighbours 2 Mn at 1.90 Å, 2 Ho at 2.33–2.47 Å
O ×2 at 0.6132 0.7492 0.2028; neighbours 2 Mn at 1.91–1.93 Å, 1 Ho at 2.31 Å, 1 La at 2.57 Å
O ×2 at 0.3951 0.7420 0.7932; neighbours 2 Mn at 1.90 Å, 2 Ho at 2.34–2.50 Å
O ×1 at 0.3500 0.0000 0.0685; neighbours 3 Mn at 1.88–2.06 Å
O ×1 at 0.6507 0.0000 0.9277; neighbours 3 Mn at 1.86–2.03 Å
O ×1 at 0.8450 0.0000 0.4424; neighbours 3 Mn at 1.84–1.98 Å
O ×1 at 0.1521 0.0000 0.5642; neighbours 3 Mn at 1.87–2.05 Å
O ×2 at 0.5105 0.2244 0.5057; neighbours 2 Mn at 1.92–1.94 Å, 1 Ho at 2.33 Å, 1 La at 2.43 Å
O ×2 at 0.0015 0.7693 0.9977; neighbours 2 Mn at 1.92 Å, 2 Ho at 2.33–2.36 Å
Volume 353.9 Å³ per formula unit, formation energy -1965 kcal/mol

### Li4CoMn3O8
Space group C2/m (No. 12), 32 atoms in the conventional cell
Cell: a = 5.190 Å, b = 2.810 Å, c = 19.181 Å, β = 96.61 °
Li ×4 at 0.2350 0.5000 0.6195; neighbours 6 O at 2.05–2.25 Å
Li ×4 at 0.2433 0.0000 0.8731; neighbours 6 O at 2.09–2.16 Å
Mn ×2 at 0.5000 0.5000 0.0000; neighbours 6 O at 1.92–2.23 Å, 2 Mn at 2.81 Å
Mn ×4 at 0.4865 0.0000 0.7465; neighbours 6 O at 1.92–2.23 Å, 2 Mn at 2.81 Å
Co ×2 at 0.5000 0.5000 0.5000; neighbours 6 O at 1.93–1.98 Å
O ×4 at 0.3519 0.0000 0.5517; neighbours 3 Co at 1.93–1.98 Å, 3 Li at 2.05–2.25 Å
O ×4 at 0.3821 0.5000 0.8056; neighbours 3 Mn at 1.92–2.23 Å, 3 Li at 2.09–2.15 Å
O ×4 at 0.3952 0.0000 0.0590; neighbours 3 Mn at 1.92–2.23 Å, 3 Li at 2.10–2.16 Å
O ×4 at 0.4086 0.5000 0.3125; neighbours 3 Mn at 1.92–2.22 Å, 3 Li at 2.11–2.14 Å
Volume 138.9 Å³ per formula unit, formation energy -765 kcal/mol

### LaAuCd
Space group P-62m (No. 189), 9 atoms in the conventional cell
Cell: a = 7.835 Å, c = 4.141 Å
La ×3 at 0.4096 0.0000 0.0000; neighbours 5 Au at 3.15–3.21 Å, 6 Cd at 3.38–3.48 Å, 6 La at 4.11–4.14 Å
Cd ×3 at 0.7507 0.0000 0.5000; neighbours 4 Au at 2.85–3.00 Å, 6 La at 3.38–3.48 Å, 2 Cd at 3.38 Å
Au ×2 at 0.6667 0.3333 0.5000; neighbours 3 Cd at 3.00 Å, 6 La at 3.15 Å
Au ×1 at 0.0000 0.0000 0.0000; neighbours 6 Cd at 2.85 Å, 3 La at 3.21 Å
Volume 73.4 Å³ per formula unit, formation energy -45 kcal/mol
Same arrangement of atoms: CePdCd, ErIrSn, HoPtIn, NdRhSn

### Li3Cr2P3O12
Space group C2 (No. 5), 160 atoms in the conventional cell
Cell: a = 14.051 Å, b = 13.075 Å, c = 9.520 Å, β = 95.47 °
Li ×4 at 0.6368 0.6010 0.1075; neighbours 3 O at 1.86–1.99 Å
Li ×4 at 0.2569 0.4727 0.3261; neighbours 4 O at 1.98–2.39 Å
Li ×4 at 0.2390 0.2641 0.2210; neighbours 4 O at 2.01–2.35 Å
Li ×4 at 0.1868 0.5670 0.6680; neighbours 3 O at 1.83–1.90 Å
Li ×4 at 0.1680 0.4026 0.0228; neighbours 4 O at 1.92–2.24 Å
Li ×4 at 0.1203 0.7909 0.5230; neighbours 3 O at 1.88–1.93 Å
Cr ×4 at 0.1088 0.1435 0.7157; neighbours 6 O at 1.92–2.02 Å
Cr ×4 at 0.1050 0.8567 0.2181; neighbours 6 O at 1.91–2.02 Å
Cr ×2 at 0.0000 0.4639 0.5000; neighbours 6 O at 1.91–2.00 Å
Cr ×2 at 0.0000 0.2496 0.5000; neighbours 6 O at 1.94 Å
Cr ×2 at 0.0000 0.7496 0.0000; neighbours 6 O at 1.93 Å
Cr ×2 at 0.0000 0.5342 0.0000; neighbours 6 O at 1.93–2.00 Å
P ×4 at 0.8012 0.6470 0.9267; neighbours 4 O at 1.50–1.59 Å
P ×4 at 0.9897 0.6611 0.3024; neighbours 4 O at 1.51–1.58 Å
P ×4 at 0.0099 0.3351 0.1960; neighbours 4 O at 1.50–1.59 Å
P ×4 at 0.1995 0.3521 0.5721; neighbours 4 O at 1.52–1.57 Å
P ×4 at 0.3862 0.4380 0.0951; neighbours 4 O at 1.51–1.58 Å
P ×4 at 0.6099 0.5581 0.4017; neighbours 4 O at 1.51–1.58 Å
O ×4 at 0.7461 0.3452 0.5577; neighbours 1 P at 1.52 Å, 3 Li at 1.91–2.35 Å
O ×4 at 0.2633 0.3541 0.7097; neighbours 1 P at 1.52 Å, 1 Cr at 1.91 Å
O ×4 at 0.2967 0.4010 0.1562; neighbours 1 P at 1.51 Å, 3 Li at 1.99–2.11 Å
O ×4 at 0.3560 0.5530 0.4402; neighbours 1 P at 1.54 Å, 1 Li at 1.98 Å, 1 Cr at 2.00 Å
O ×4 at 0.3147 0.5959 0.6890; neighbours 1 P at 1.51 Å, 2 Li at 1.83–1.99 Å
O ×4 at 0.3685 0.4524 0.9337; neighbours 1 P at 1.54 Å, 1 Cr at 1.97 Å, 1 Li at 1.98 Å
O ×4 at 0.4237 0.5398 0.1536; neighbours 1 P at 1.52 Å, 1 Cr at 1.92 Å
O ×4 at 0.4284 0.4528 0.6425; neighbours 1 P at 1.52 Å, 1 Cr at 1.92 Å
O ×4 at 0.7459 0.6637 0.0519; neighbours 1 P at 1.50 Å, 2 Li at 1.86–2.09 Å
O ×4 at 0.7412 0.6365 0.7853; neighbours 1 P at 1.52 Å, 1 Cr at 1.92 Å, 1 Li at 2.39 Å
O ×4 at 0.8623 0.4501 0.4332; neighbours 1 P at 1.55 Å, 1 Li at 1.90 Å, 1 Cr at 1.99 Å
O ×4 at 0.8669 0.2556 0.4227; neighbours 1 P at 1.57 Å, 2 Cr at 1.94–2.02 Å
O ×4 at 0.8913 0.6854 0.3456; neighbours 1 P at 1.51 Å, 2 Li at 1.88 Å
O ×4 at 0.8633 0.5491 0.9400; neighbours 1 P at 1.55 Å, 1 Cr at 1.96 Å, 1 Li at 2.00 Å
O ×4 at 0.8685 0.7437 0.9166; neighbours 1 P at 1.59 Å, 2 Cr at 1.94–2.01 Å
O ×4 at 0.8918 0.3158 0.8486; neighbours 1 P at 1.50 Å, 2 Li at 1.92–2.01 Å
O ×4 at 0.9393 0.2474 0.1649; neighbours 1 P at 1.53 Å, 1 Cr at 1.93 Å
O ×4 at 0.9617 0.4308 0.1279; neighbours 1 P at 1.54 Å, 1 Cr at 1.93 Å, 1 Li at 2.24 Å
O ×4 at 0.9683 0.8568 0.1290; neighbours 1 P at 1.58 Å, 2 Cr at 1.94–2.02 Å
O ×4 at 0.9777 0.6458 0.1374; neighbours 1 P at 1.58 Å, 2 Cr at 1.93–2.00 Å
O ×4 at 0.9400 0.7493 0.6583; neighbours 1 P at 1.54 Å, 1 Li at 1.93 Å, 1 Cr at 1.97 Å
O ×4 at 0.0227 0.3537 0.3622; neighbours 1 P at 1.59 Å, 2 Cr at 1.94–2.00 Å
O ×4 at 0.0254 0.1374 0.3755; neighbours 1 P at 1.58 Å, 2 Cr at 1.94–2.00 Å
O ×4 at 0.0317 0.5629 0.3646; neighbours 1 P at 1.51 Å, 1 Cr at 1.91 Å
Volume 217.6 Å³ per formula unit, formation energy -1177 kcal/mol

### Li4Co2MnO7
Space group P1 (No. 1), 28 atoms in the conventional cell
Cell: a = 4.852 Å, b = 6.347 Å, c = 7.527 Å, α = 86.38 °, β = 77.30 °, γ = 83.10 °
Li ×1 at 0.0622 0.8428 0.3767; neighbours 6 O at 1.92–2.22 Å
Li ×1 at 0.7801 0.4404 0.9061; neighbours 6 O at 1.97–2.25 Å
Li ×1 at 0.5091 0.9822 0.5082; neighbours 6 O at 2.00–2.23 Å
Li ×1 at 0.9265 0.1490 0.6400; neighbours 6 O at 2.00–2.14 Å
Li ×1 at 0.6334 0.7114 0.2308; neighbours 6 O at 1.98–2.19 Å
Li ×1 at 0.3661 0.3050 0.7721; neighbours 6 O at 1.94–2.19 Å
Li ×1 at 0.2212 0.5687 0.0668; neighbours 6 O at 1.95–2.11 Å
Li ×1 at 0.7116 0.5774 0.5769; neighbours 6 O at 1.99–2.08 Å
Mn ×1 at 0.0025 0.9972 0.9967; neighbours 6 O at 1.88–1.93 Å
Mn ×1 at 0.8533 0.2915 0.2921; neighbours 6 O at 1.83–1.99 Å
Co ×1 at 0.4284 0.1425 0.1429; neighbours 6 O at 1.91–1.92 Å
Co ×1 at 0.1443 0.7120 0.7119; neighbours 6 O at 1.89–1.96 Å
Co ×1 at 0.5730 0.8560 0.8550; neighbours 6 O at 1.88–1.96 Å
Co ×1 at 0.2844 0.4297 0.4301; neighbours 6 O at 1.88–1.96 Å
O ×1 at 0.3169 0.8772 0.0951; neighbours 1 Mn at 1.90 Å, 2 Co at 1.91–1.96 Å, 3 Li at 2.10–2.22 Å
O ×1 at 0.0561 0.4401 0.6672; neighbours 2 Co at 1.88 Å, 4 Li at 1.94–2.06 Å
O ×1 at 0.7518 0.0134 0.2341; neighbours 1 Co at 1.92 Å, 2 Mn at 1.93–1.99 Å, 3 Li at 2.07–2.18 Å
O ×1 at 0.1756 0.1584 0.3766; neighbours 1 Mn at 1.90 Å, 2 Co at 1.91–1.95 Å, 3 Li at 2.08–2.23 Å
O ×1 at 0.8910 0.7337 0.9537; neighbours 1 Mn at 1.89 Å, 2 Co at 1.92–1.96 Å, 3 Li at 2.07–2.19 Å
O ×1 at 0.6073 0.2861 0.5143; neighbours 1 Mn at 1.83 Å, 1 Co at 1.93 Å, 4 Li at 2.04–2.08 Å
O ×1 at 0.4531 0.5933 0.8213; neighbours 2 Co at 1.88–1.92 Å, 4 Li at 1.95–2.00 Å
O ×1 at 0.8252 0.8550 0.6268; neighbours 2 Co at 1.88–1.91 Å, 4 Li at 1.98–2.00 Å
O ×1 at 0.5402 0.4091 0.1900; neighbours 1 Mn at 1.90 Å, 2 Co at 1.91–1.96 Å, 3 Li at 2.08–2.21 Å
O ×1 at 0.2499 0.9857 0.7659; neighbours 1 Mn at 1.88 Å, 2 Co at 1.92–1.96 Å, 3 Li at 2.07–2.17 Å
O ×1 at 0.6819 0.1288 0.9087; neighbours 1 Mn at 1.90 Å, 2 Co at 1.92–1.96 Å, 3 Li at 2.09–2.19 Å
O ×1 at 0.3737 0.7003 0.4734; neighbours 2 Co at 1.89 Å, 4 Li at 1.92–2.03 Å
O ×1 at 0.1078 0.2650 0.0476; neighbours 1 Co at 1.92 Å, 2 Mn at 1.92–1.98 Å, 3 Li at 2.09–2.25 Å
O ×1 at 0.9736 0.5480 0.3188; neighbours 1 Mn at 1.83 Å, 1 Co at 1.94 Å, 4 Li at 2.02–2.08 Å
Volume 112.2 Å³ per formula unit, formation energy -619 kcal/mol

### CsNb2Si8O24
Space group P1 (No. 1), 35 atoms in the conventional cell
Cell: a = 7.460 Å, b = 8.966 Å, c = 9.631 Å, α = 89.31 °, β = 71.27 °, γ = 87.62 °
Cs ×1 at 0.0050 0.5136 0.4931; neighbours 10 O at 3.04–3.86 Å
Nb ×1 at 0.0838 0.7456 0.0839; neighbours 6 O at 1.92–2.01 Å
Nb ×1 at 0.9129 0.2489 0.9018; neighbours 6 O at 1.88–2.24 Å
Si ×1 at 0.4255 0.7529 0.2549; neighbours 4 O at 1.59–1.63 Å
Si ×1 at 0.5730 0.2480 0.7353; neighbours 4 O at 1.60–1.62 Å
Si ×1 at 0.2890 0.0017 0.8295; neighbours 4 O at 1.59–1.63 Å
Si ×1 at 0.7461 0.5019 0.2021; neighbours 4 O at 1.59–1.64 Å
Si ×1 at 0.7078 0.9952 0.1713; neighbours 4 O at 1.60 Å
Si ×1 at 0.2638 0.5028 0.7989; neighbours 4 O at 1.60–1.63 Å
Si ×1 at 0.4047 0.7586 0.5839; neighbours 4 O at 1.59–1.67 Å
Si ×1 at 0.5892 0.2406 0.4160; neighbours 4 O at 1.58–1.67 Å
O ×1 at 0.9444 0.7335 0.9429; neighbours 1 Nb at 1.96 Å
O ×1 at 0.0320 0.2680 0.0861; neighbours 1 Nb at 2.24 Å
O ×1 at 0.1008 0.0976 0.8246; neighbours 1 Si at 1.63 Å, 1 Nb at 1.89 Å
O ×1 at 0.9202 0.5925 0.2121; neighbours 1 Si at 1.59 Å, 1 Nb at 2.01 Å, 1 Cs at 3.04 Å
O ×1 at 0.8916 0.8963 0.1732; neighbours 1 Si at 1.61 Å, 1 Nb at 1.92 Å
O ×1 at 0.0938 0.3961 0.8034; neighbours 1 Si at 1.61 Å, 1 Nb at 1.94 Å, 1 Cs at 3.41 Å
O ×1 at 0.2335 0.7310 0.2200; neighbours 1 Si at 1.59 Å, 1 Nb at 1.98 Å, 1 Cs at 3.30 Å
O ×1 at 0.7660 0.2647 0.7756; neighbours 1 Si at 1.62 Å, 1 Nb at 1.88 Å, 1 Cs at 3.55 Å
O ×1 at 0.2857 0.6180 0.6622; neighbours 2 Si at 1.61–1.63 Å, 1 Cs at 3.21 Å
O ×1 at 0.6364 0.0925 0.3210; neighbours 2 Si at 1.58–1.62 Å
O ×1 at 0.6945 0.3869 0.3421; neighbours 2 Si at 1.60–1.64 Å, 1 Cs at 3.35 Å
O ×1 at 0.3629 0.9096 0.6759; neighbours 2 Si at 1.59–1.63 Å
O ×1 at 0.3701 0.7857 0.4302; neighbours 2 Si at 1.60–1.63 Å, 1 Cs at 3.63 Å
O ×1 at 0.6387 0.2063 0.5635; neighbours 2 Si at 1.60 Å, 1 Cs at 3.86 Å
O ×1 at 0.4620 0.4074 0.7620; neighbours 2 Si at 1.60 Å
O ×1 at 0.5389 0.8922 0.1671; neighbours 2 Si at 1.60 Å
O ×1 at 0.5567 0.6015 0.2169; neighbours 2 Si at 1.61 Å
O ×1 at 0.4483 0.1190 0.8300; neighbours 2 Si at 1.60–1.62 Å
O ×1 at 0.7952 0.4020 0.0531; neighbours 1 Si at 1.63 Å, 1 Nb at 1.98 Å
O ×1 at 0.2502 0.8976 0.9695; neighbours 1 Si at 1.59 Å, 1 Nb at 1.96 Å
O ×1 at 0.2269 0.5896 0.9500; neighbours 1 Si at 1.60 Å, 1 Nb at 1.95 Å
O ×1 at 0.7609 0.1082 0.0341; neighbours 1 Si at 1.61 Å, 1 Nb at 1.91 Å
O ×1 at 0.6274 0.7001 0.5636; neighbours 1 Si at 1.67 Å, 1 Cs at 3.10 Å
O ×1 at 0.3620 0.2940 0.4502; neighbours 1 Si at 1.67 Å, 1 Cs at 3.16 Å
Volume 609.5 Å³ per formula unit, formation energy -2098 kcal/mol